## Crystal structures (calculated, from a machine-learned potential, ±1.2 kcal/mol per atom)

MnH16As2N4S8
Space group P2/c (No. 13), 124 atoms in the conventional cell
Cell: a = 9.155 Å, b = 8.851 Å, c = 21.711 Å, β = 109.12 °
Mn ×4 at 0.3714 0.1228 0.5401; neighbours 6 S at 2.59–2.74 Å
As ×4 at 0.6077 0.8379 0.6096; neighbours 4 S at 2.15–2.18 Å
As ×4 at 0.1813 0.2995 0.6256; neighbours 4 S at 2.15–2.17 Å
H ×4 at 0.5849 0.6569 0.7423; neighbours 1 N at 1.03 Å
H ×4 at 0.4544 0.5217 0.7098; neighbours 1 N at 1.03 Å
H ×4 at 0.1843 0.3507 0.7891; neighbours 1 N at 1.04 Å
H ×4 at 0.1088 0.4241 0.8445; neighbours 1 N at 1.03 Å
H ×4 at 0.2965 0.3736 0.8667; neighbours 1 N at 1.02 Å
H ×4 at 0.2319 0.5273 0.8208; neighbours 1 N at 1.03 Å
H ×4 at 0.4721 0.9907 0.7086; neighbours 1 N at 1.03 Å
H ×4 at 0.5947 0.1217 0.7532; neighbours 1 N at 1.03 Å
H ×4 at 0.9557 0.8317 0.6607; neighbours 1 N at 1.03 Å
H ×4 at 0.0783 0.9741 0.6620; neighbours 1 N at 1.04 Å
H ×4 at 0.1155 0.7972 0.6411; neighbours 1 N at 1.02 Å
H ×4 at 0.9723 0.8992 0.5908; neighbours 1 N at 1.02 Å
H ×4 at 0.1997 0.5855 0.5479; neighbours 1 N at 1.03 Å
H ×4 at 0.3385 0.6269 0.5146; neighbours 1 N at 1.03 Å
H ×4 at 0.1716 0.5380 0.4707; neighbours 1 N at 1.03 Å
H ×4 at 0.1658 0.7182 0.4917; neighbours 1 N at 1.03 Å
S ×4 at 0.7613 0.7788 0.7048; neighbours 1 As at 2.15 Å
S ×4 at 0.6040 0.6665 0.5386; neighbours 1 As at 2.16 Å, 1 Mn at 2.59 Å
S ×4 at 0.6761 0.0418 0.5698; neighbours 1 As at 2.18 Å, 2 Mn at 2.71–2.74 Å
S ×4 at 0.3762 0.8827 0.6096; neighbours 1 As at 2.16 Å, 1 Mn at 2.60 Å
S ×4 at 0.4228 0.3243 0.6342; neighbours 1 As at 2.17 Å, 1 Mn at 2.64 Å
S ×4 at 0.0869 0.1602 0.5393; neighbours 1 As at 2.17 Å, 1 Mn at 2.62 Å
S ×4 at 0.0751 0.5190 0.6174; neighbours 1 As at 2.15 Å
S ×4 at 0.1479 0.1902 0.7082; neighbours 1 As at 2.15 Å
N ×2 at 0.5000 0.5901 0.7500; neighbours 4 H at 1.03 Å
N ×4 at 0.2058 0.4179 0.8303; neighbours 4 H at 1.02–1.04 Å
N ×2 at 0.5000 0.0560 0.7500; neighbours 4 H at 1.03 Å
N ×4 at 0.0309 0.8744 0.6385; neighbours 4 H at 1.02–1.04 Å
N ×4 at 0.2213 0.6170 0.5059; neighbours 4 H at 1.03 Å
Volume 415.6 Å³ per formula unit, formation energy -272 kcal/mol

LiMnF3
Space group Cmcm (No. 63), 20 atoms in the conventional cell
Cell: a = 2.986 Å, b = 9.625 Å, c = 7.562 Å
Li ×4 at 0.0000 0.2591 0.7500; neighbours 6 F at 1.99–2.30 Å
Mn ×4 at 0.0000 0.0000 0.5000; neighbours 6 F at 2.08–2.14 Å
F ×4 at 0.0000 0.1049 0.2500; neighbours 2 Li at 1.99 Å, 2 Mn at 2.14 Å
F ×8 at 0.0000 0.3628 0.0779; neighbours 2 Mn at 2.08 Å, 2 Li at 2.30 Å
Volume 54.3 Å³ per formula unit, formation energy -342 kcal/mol

CoPb2TeO6
Space group P2_1/c (No. 14), 20 atoms in the conventional cell
Cell: a = 5.714 Å, b = 5.625 Å, c = 9.695 Å, β = 125.62 °
Co ×2 at 0.5000 0.5000 0.5000; neighbours 6 O at 2.08–2.12 Å
Te ×2 at 0.0000 0.5000 0.0000; neighbours 6 O at 1.92 Å
Pb ×4 at 0.2393 0.9997 0.2479; neighbours 10 O at 2.56–3.06 Å
O ×4 at 0.2974 0.5013 0.2389; neighbours 1 Te at 1.92 Å, 1 Co at 2.08 Å, 3 Pb at 2.58–2.85 Å
O ×4 at 0.7977 0.2384 0.5351; neighbours 1 Te at 1.93 Å, 1 Co at 2.12 Å, 4 Pb at 2.59–3.06 Å
O ×4 at 0.8025 0.7552 0.5338; neighbours 1 Te at 1.93 Å, 1 Co at 2.12 Å, 3 Pb at 2.56–2.97 Å
Volume 126.7 Å³ per formula unit, formation energy -280 kcal/mol